## Crystal structure (calculated, ±0.03 eV/atom)

### Tl2DyInS4
Space group I-42m (No. 121), 16 atoms in the conventional cell
Cell: a = 7.655 Å, c = 6.816 Å
Dy ×2 at 0.5000 0.5000 0.0000; neighbours 4 S at 2.64 Å
Tl ×4 at 0.0000 0.5000 0.5000; neighbours 8 S at 3.24–3.36 Å
In ×2 at 0.5000 0.5000 0.5000; neighbours 4 S at 2.48 Å
S ×8 at 0.8237 0.1763 0.2326; neighbours 1 In at 2.48 Å, 1 Dy at 2.64 Å, 4 Tl at 3.24–3.36 Å
Volume 199.7 Å³ per formula unit, formation energy -1.024 eV/atom